## Ag2PS3 polymorphs (calculated, ±0.9 kcal/mol)

1) P2_1/c, 123.8 Å³ per formula unit, energy above the lowest 0.2 kcal/mol
   Ag: 4 to 5 S at 2.47–3.17 Å
   P: 3 S at 2.01–2.05 Å, 1 P at 2.25 Å
   S: 1 P at 2.01–2.05 Å, 2 to 3 Ag at 2.47–3.17 Å

2) P2_12_12_1, 119.2 Å³ per formula unit, energy above the lowest 0.0 kcal/mol
   Ag: 4 to 6 S at 2.52–3.24 Å
   P: 3 S at 2.01–2.05 Å, 1 P at 2.27 Å
   S: 1 P at 2.01–2.05 Å, 3 to 4 Ag at 2.52–3.24 Å

## Ag2S polymorphs (±0.5 kcal/mol)

a) Cmcm, 58.2 Å³ per formula unit, energy above the lowest 0.0 kcal/mol; a = 4.745 Å, b = 6.923 Å, c = 7.084 Å
   Ag (0.000, 0.000, 0.000): 2 S at 2.42 Å
   Ag (0.000, 0.377, 0.250): 3 S at 2.50–2.67 Å
   S (0.000, 0.238, 0.750): 5 Ag at 2.42–2.67 Å

b) P2_12_12_1, 53.3 Å³ per formula unit, energy above the lowest 0.4 kcal/mol; a = 4.240 Å, b = 6.837 Å, c = 7.353 Å
   Ag (0.015, 0.275, 0.645): 4 S at 2.55–3.18 Å
   Ag (0.859, 0.389, 0.045): 4 S at 2.59–2.76 Å
   S (0.116, 0.503, 0.348): 8 Ag at 2.55–3.18 Å

c) Pc, 59.5 Å³ per formula unit, energy above the lowest 1.9 kcal/mol; a = 4.332 Å, b = 6.278 Å, c = 6.162 Å, β = 134.7 °
   Ag (0.686, 0.574, 0.445): 3 S at 2.51–2.55 Å
   Ag (0.393, 0.073, 0.292): 3 S at 2.51–2.55 Å
   S (0.046, 0.251, 0.450): 6 Ag at 2.51–2.55 Å

d) P4/nmm, 65.0 Å³ per formula unit, energy above the lowest 1.9 kcal/mol; a = 5.796 Å, c = 3.871 Å; origin choice 2
   Ag (0.000, 0.000, 0.000): 2 S at 2.43 Å
   S (0.250, 0.250, 0.664): 4 Ag at 2.43 Å

e) P-42_1m, 65.0 Å³ per formula unit, energy above the lowest 1.9 kcal/mol; a = 5.796 Å, c = 3.870 Å
   Ag (0.751, 0.749, 0.503): 2 S at 2.43 Å
   S (0.000, 0.500, 0.163): 4 Ag at 2.43 Å

f) Cmcm, 58.0 Å³ per formula unit, energy above the lowest 0.0 kcal/mol; a = 4.752 Å, b = 6.937 Å, c = 7.038 Å
   Ag (0.500, 0.000, 0.500): 2 S at 2.42 Å
   Ag (0.500, 0.625, 0.750): 3 S at 2.51–2.67 Å
   S (0.500, 0.761, 0.250): 5 Ag at 2.42–2.67 Å

## Isostructural AgAS2, A = Al, Ga and In, I-42d (No. 122) (±0.7 kcal/mol per atom)

compound	a (Å)	c (Å)	volume per formula unit (Å³)	A–S distance (Å)	formation energy (kcal/mol)
AgAlS2	5.702	10.280	83.5	2.25	-88
AgGaS2	5.730	10.334	84.8	2.28	-61
AgInS2	5.855	11.213	96.1	2.45	-52

## Mixtures of solids and their lowest-energy products at 0 K

Ag2S + CuS: no products of lower energy found

ReO2 + 2 V2O5 = ReO3 + V3O7 + VO2
Formation energies (kcal/mol): ReO2 -107; V2O5 -375; ReO3 -145; V3O7 -550; VO2 -173.
ΔE = 1×(-145) + 1×(-550) + 1×(-173) − 1×(-107) − 2×(-375) = -11 ± 7 kcal/mol

3 YCl3 + 3 Pm = Y + 3 PmCl2 + Y2Cl3
Formation energies (kcal/mol): YCl3 -243.3; Pm 0.0; Y 0.0; PmCl2 -168.0; Y2Cl3 -250.2.
ΔE = 1×(0.0) + 3×(-168.0) + 1×(-250.2) − 3×(-243.3) − 3×(0.0) ≈ -24 ± 7 kcal/mol

PdSe + Yb2Se3: no products of lower energy found

Ag2S + Fe ⟶ 2 Ag + FeS
Formation energies (eV): Ag2S -0.31; Fe 0.00; Ag 0.00; FeS -0.93.
ΔE = 2×(0.00) + 1×(-0.93) − 1×(-0.31) − 1×(0.00) = -0.62 ± 0.14 eV

3 WBr4 + 4 Fe ⟶ W + 4 FeBr2 + 2 WBr2
Formation energies (eV): WBr4 -2.59; Fe 0.00; W 0.00; FeBr2 -2.43; WBr2 -1.57.
ΔE = 1×(0.00) + 4×(-2.43) + 2×(-1.57) − 3×(-2.59) − 4×(0.00) = -5.09 ± 0.4 eV

## Isostructural Ag2ZS6O21, Z = Si, Ge and Sn, P-3 (No. 147) (±0.03 eV/atom)

| compound | a (Å) | c (Å) | volume per formula unit (Å³) | Z–O distance (Å) | formation energy from the elements (eV/atom) |
| --- | --- | --- | --- | --- | --- |
| Ag2SiS6O21 | 15.882 | 10.268 | 373.8 | 1.76 | -1.436 |
| Ag2GeS6O21 | 16.071 | 10.269 | 382.8 | 1.86 | -1.334 |
| Ag2SnS6O21 | 16.489 | 10.223 | 401.2 | 2.02 | -1.342 |

## Solid-state reactions, energies at 0 K

Ag2S + CaSe ⟶ Ag2Se + CaS
Formation energies (kJ/mol): Ag2S -29.8; CaSe -446.6; Ag2Se -41.4; CaS -475.2.
ΔE = 1×(-41.4) + 1×(-475.2) − 1×(-29.8) − 1×(-446.6) ≈ -40 ± 14 kJ/mol

3 K2Se + Lu2S3 ⟶ 3 K2S + Lu2Se3
Formation energies (kJ/mol): K2Se -371; Lu2S3 -1128; K2S -363; Lu2Se3 -1023.
ΔE = 3×(-363) + 1×(-1023) − 3×(-371) − 1×(-1128) = 129 ± 40 kJ/mol

## Mixtures of solids and their lowest-energy products at 0 K

Ag2S + Pb -> 2 Ag + PbS
Formation energies (eV): Ag2S -0.31; Pb 0.00; Ag 0.00; PbS -0.99.
ΔE = 2×(0.00) + 1×(-0.99) − 1×(-0.31) − 1×(0.00) = -0.68 ± 0.14 eV

Li2Se + SiSe2: no products of lower energy found

Gd2Se3 + Y -> 2 GdSe + YSe
Formation energies (eV): Gd2Se3 -10.82; Y 0.00; GdSe -4.11; YSe -4.07.
ΔE = 2×(-4.11) + 1×(-4.07) − 1×(-10.82) − 1×(0.00) = -1.47 ± 0.2 eV